Crystal structures (computed, ±5 kJ/mol per atom)

Li3Fe10O7F9
Space group P1 (No. 1), 29 atoms in the conventional cell
Cell: a = 5.966 Å, b = 6.079 Å, c = 10.333 Å, α = 75.10 °, β = 75.22 °, γ = 62.48 °
Li ×1 at 0.2133 0.1333 0.4280; neighbours 3 F at 1.90–1.96 Å, 1 O at 1.99 Å
Li ×1 at 0.7886 0.8694 0.5775; neighbours 3 F at 1.90–2.08 Å, 1 O at 1.96 Å
Li ×1 at 0.0072 0.9956 0.9966; neighbours 3 F at 1.97–2.12 Å, 3 O at 2.00–2.09 Å
Fe ×1 at 0.2483 0.7224 0.2491; neighbours 3 O at 1.97–2.22 Å, 3 F at 2.19–2.27 Å
Fe ×1 at 0.2616 0.7688 0.7530; neighbours 2 O at 1.96–2.25 Å, 4 F at 2.02–2.23 Å
Fe ×1 at 0.2564 0.2487 0.7558; neighbours 4 O at 1.98–2.16 Å, 2 F at 2.16–2.32 Å
Fe ×1 at 0.5027 0.5127 0.9913; neighbours 5 O at 1.94–2.40 Å, 1 F at 2.35 Å
Fe ×1 at 0.7508 0.7284 0.2522; neighbours 3 O at 1.97–2.17 Å, 3 F at 2.18–2.25 Å
Fe ×1 at 0.7461 0.2440 0.2497; neighbours 1 O at 2.02 Å, 5 F at 2.02–2.20 Å
Fe ×1 at 0.4965 0.5019 0.5015; neighbours 2 O at 1.95 Å, 4 F at 2.19–2.22 Å
Fe ×1 at 0.4909 0.0015 0.9866; neighbours 3 O at 1.92–2.47 Å, 3 F at 2.06–2.22 Å
Fe ×1 at 0.0019 0.5006 0.9998; neighbours 4 O at 2.06–2.15 Å, 2 F at 2.23–2.25 Å
Fe ×1 at 0.7542 0.2798 0.7473; neighbours 3 O at 1.97–2.24 Å, 3 F at 2.16–2.30 Å
O ×1 at 0.4104 0.8036 0.3627; neighbours 3 Fe at 1.96 Å, 1 Li at 1.99 Å
O ×1 at 0.3746 0.3877 0.8846; neighbours 6 Fe at 1.94–2.25 Å
O ×1 at 0.0854 0.6545 0.1269; neighbours 4 Fe at 1.99–2.40 Å, 1 Li at 2.08 Å
O ×1 at 0.3550 0.8847 0.8824; neighbours 4 Fe at 1.92–2.16 Å, 1 Li at 2.00 Å
O ×1 at 0.9041 0.3508 0.8762; neighbours 4 Fe at 2.01–2.26 Å, 1 Li at 2.09 Å
O ×1 at 0.6349 0.5782 0.1253; neighbours 6 Fe at 1.96–2.47 Å
O ×1 at 0.5874 0.1982 0.6367; neighbours 3 Fe at 1.95–1.98 Å, 1 Li at 1.96 Å
F ×1 at 0.1180 0.1131 0.1244; neighbours 1 Li at 2.01 Å, 4 Fe at 2.16–2.27 Å
F ×1 at 0.1241 0.6548 0.6365; neighbours 1 Li at 1.97 Å, 3 Fe at 2.02–2.32 Å
F ×1 at 0.1260 0.1212 0.6248; neighbours 1 Li at 1.96 Å, 3 Fe at 2.12–2.16 Å
F ×1 at 0.3867 0.3453 0.3695; neighbours 1 Li at 1.90 Å, 3 Fe at 2.08–2.21 Å
F ×1 at 0.6191 0.6547 0.6262; neighbours 1 Li at 1.90 Å, 3 Fe at 2.10–2.19 Å
F ×1 at 0.6345 0.1007 0.1126; neighbours 4 Fe at 2.06–2.35 Å, 1 Li at 2.12 Å
F ×1 at 0.8652 0.9028 0.3676; neighbours 3 Fe at 2.02–2.21 Å, 1 Li at 2.08 Å
F ×1 at 0.8812 0.3548 0.3760; neighbours 1 Li at 1.93 Å, 3 Fe at 2.07–2.22 Å
F ×1 at 0.8749 0.8877 0.8793; neighbours 1 Li at 1.97 Å, 4 Fe at 2.14–2.30 Å
Volume 317.1 Å³ per formula unit, formation energy -5585 kJ/mol

Li6NCl3
Space group P-3m1 (No. 164), 10 atoms in the conventional cell
Cell: a = 3.602 Å, c = 12.395 Å
Li ×2 at 0.6667 0.3333 0.9828; neighbours 3 N at 2.09 Å
Li ×2 at 0.0000 0.0000 0.8463; neighbours 1 N at 1.91 Å, 3 Cl at 2.49 Å
Li ×2 at 0.3333 0.6667 0.6177; neighbours 6 Cl at 2.54 Å
N ×1 at 0.0000 0.0000 0.0000; neighbours 8 Li at 1.91–2.09 Å
Cl ×2 at 0.6667 0.3333 0.7355; neighbours 6 Li at 2.49–2.54 Å
Cl ×1 at 0.0000 0.0000 0.5000; neighbours 6 Li at 2.54 Å
Volume 139.3 Å³ per formula unit, formation energy -1407 kJ/mol

Li7Mn14O32
Space group R3m (No. 160), 159 atoms in the conventional cell
Cell: a = 5.696 Å, c = 56.083 Å
Li ×3 at 0.0000 0.0000 0.5944; neighbours 4 O at 1.90–1.96 Å
Li ×3 at 0.3333 0.6667 0.5725; neighbours 4 O at 1.90–1.94 Å
Li ×3 at 0.6667 0.3333 0.4883; neighbours 4 O at 1.91–1.99 Å
Li ×3 at 0.6667 0.3333 0.4270; neighbours 4 O at 1.92–1.93 Å
Li ×3 at 0.3333 0.6667 0.5117; neighbours 4 O at 1.91–1.98 Å
Li ×3 at 0.0000 0.0000 0.4056; neighbours 4 O at 1.90–1.97 Å
Li ×3 at 0.0000 0.0000 0.3447; neighbours 4 O at 1.91–1.97 Å
Mn ×9 at 0.9954 0.4977 0.6248; neighbours 6 O at 1.83–1.94 Å, 2 Mn at 2.81 Å
Mn ×9 at 0.8298 0.6597 0.5423; neighbours 6 O at 1.82–1.96 Å, 2 Mn at 2.79 Å
Mn ×3 at 0.3333 0.6667 0.6664; neighbours 6 O at 1.89 Å
Mn ×3 at 0.0000 0.0000 0.5000; neighbours 6 O at 1.89 Å
Mn ×9 at 0.1702 0.8298 0.4578; neighbours 6 O at 1.82–1.97 Å, 2 Mn at 2.79 Å
Mn ×9 at 0.4961 0.5039 0.3753; neighbours 6 O at 1.83–1.96 Å, 2 Mn at 2.78 Å
O ×9 at 0.1869 0.8131 0.6448; neighbours 3 Mn at 1.89–1.93 Å
O ×9 at 0.8250 0.6499 0.6085; neighbours 2 Mn at 1.83 Å, 1 Li at 1.90 Å
O ×3 at 0.6667 0.3333 0.6430; neighbours 3 Mn at 1.92 Å, 1 Li at 1.97 Å
O ×9 at 0.9829 0.4914 0.5584; neighbours 2 Mn at 1.82 Å, 1 Li at 1.90 Å
O ×9 at 0.8520 0.7040 0.4787; neighbours 3 Mn at 1.89–1.97 Å, 1 Li at 1.91 Å
O ×3 at 0.6667 0.3333 0.5237; neighbours 3 Mn at 1.92 Å, 1 Li at 1.99 Å
O ×3 at 0.3333 0.6667 0.6071; neighbours 3 Mn at 1.94 Å, 1 Li at 1.94 Å
O ×3 at 0.0000 0.0000 0.5594; neighbours 3 Mn at 1.93 Å, 1 Li at 1.96 Å
O ×9 at 0.7039 0.8519 0.5215; neighbours 3 Mn at 1.89–1.96 Å, 1 Li at 1.91 Å
O ×9 at 0.4919 0.5081 0.4419; neighbours 2 Mn at 1.82 Å, 1 Li at 1.92 Å
O ×3 at 0.0000 0.0000 0.4408; neighbours 3 Mn at 1.93 Å, 1 Li at 1.97 Å
O ×3 at 0.6667 0.3333 0.3926; neighbours 1 Li at 1.93 Å, 3 Mn at 1.94 Å
O ×3 at 0.3333 0.6667 0.4764; neighbours 3 Mn at 1.92 Å, 1 Li at 1.98 Å
O ×9 at 0.3706 0.1853 0.3547; neighbours 3 Mn at 1.90–1.96 Å, 1 Li at 1.91 Å
O ×9 at 0.6506 0.8253 0.3915; neighbours 2 Mn at 1.83 Å, 1 Li at 1.90 Å
O ×3 at 0.3333 0.6667 0.3573; neighbours 3 Mn at 1.90 Å
Volume 525.3 Å³ per formula unit, formation energy -9930 kJ/mol

Mg17Al11Sn
Space group Cm (No. 8), 58 atoms in the conventional cell
Cell: a = 10.532 Å, b = 14.885 Å, c = 9.122 Å, β = 125.19 °
Mg ×2 at 0.1593 0.5000 0.6539; neighbours 5 Mg at 3.01–3.52 Å, 6 Al at 3.03–3.12 Å
Mg ×2 at 0.1831 0.5000 0.2848; neighbours 5 Al at 2.86–3.18 Å, 8 Mg at 3.04–3.52 Å
Mg ×2 at 0.4973 0.5000 0.0016; neighbours 4 Mg at 3.09–3.18 Å, 10 Al at 3.18–3.26 Å, 1 Sn at 3.30 Å
Mg ×2 at 0.4963 0.5000 0.3397; neighbours 4 Mg at 3.04–3.09 Å, 6 Al at 3.08 Å
Mg ×2 at 0.9064 0.5000 0.7134; neighbours 1 Sn at 2.93 Å, 4 Al at 2.96–3.11 Å, 7 Mg at 3.01–3.24 Å
Mg ×4 at 0.9628 0.3534 0.0017; neighbours 3 Al at 2.87–2.94 Å, 8 Mg at 3.10–3.45 Å, 1 Sn at 3.18 Å
Mg ×4 at 0.0530 0.3413 0.3956; neighbours 5 Al at 2.89–3.20 Å, 8 Mg at 3.06–3.51 Å
Mg ×4 at 0.1570 0.8401 0.5963; neighbours 4 Al at 2.89–3.13 Å, 1 Sn at 3.03 Å, 7 Mg at 3.07–3.24 Å
Mg ×4 at 0.1728 0.8256 0.0045; neighbours 6 Mg at 3.02–3.51 Å, 5 Al at 3.08–3.18 Å, 1 Sn at 3.16 Å
Mg ×4 at 0.3019 0.3020 0.3169; neighbours 5 Al at 2.85–3.21 Å, 7 Mg at 3.02–3.15 Å
Mg ×4 at 0.9854 0.3000 0.6836; neighbours 5 Al at 2.90–3.17 Å, 7 Mg at 3.05–3.15 Å
Al ×2 at 0.8762 0.5000 0.2003; neighbours 2 Al at 2.73 Å, 1 Sn at 2.81 Å, 5 Mg at 2.86–3.18 Å
Al ×4 at 0.2220 0.4093 0.9978; neighbours 3 Al at 2.70–2.76 Å, 8 Mg at 2.87–3.18 Å
Al ×4 at 0.7715 0.4064 0.3677; neighbours 3 Al at 2.69–2.79 Å, 8 Mg at 2.90–3.21 Å
Al ×4 at 0.4006 0.4060 0.6281; neighbours 2 Al at 2.68–2.80 Å, 8 Mg at 2.85–3.26 Å, 1 Sn at 2.89 Å
Al ×4 at 0.9997 0.8170 0.1845; neighbours 3 Al at 2.69–2.76 Å, 8 Mg at 2.89–3.21 Å
Al ×4 at 0.3164 0.3164 0.8146; neighbours 3 Al at 2.68–2.76 Å, 8 Mg at 2.89–3.20 Å
Sn ×2 at 0.6947 0.5000 0.8235; neighbours 3 Al at 2.81–2.89 Å, 8 Mg at 2.93–3.30 Å
Volume 584.3 Å³ per formula unit, formation energy -89 kJ/mol

LiV6O7F5
Space group P1 (No. 1), 19 atoms in the conventional cell
Cell: a = 5.524 Å, b = 5.619 Å, c = 7.298 Å, α = 70.67 °, β = 71.77 °, γ = 72.41 °
Li ×1 at 0.9805 0.4773 0.5261; neighbours 4 F at 1.81–2.27 Å, 2 O at 1.85–1.92 Å
V ×1 at 0.6448 0.6789 0.8459; neighbours 4 O at 1.89–2.00 Å, 2 F at 2.11–2.20 Å
V ×1 at 0.3921 0.3132 0.6911; neighbours 3 O at 1.82–1.94 Å, 3 F at 2.12–2.19 Å
V ×1 at 0.6371 0.6797 0.3244; neighbours 4 O at 1.91–2.06 Å, 2 F at 2.05 Å
V ×1 at 0.9972 0.0191 0.4885; neighbours 3 O at 1.89–1.94 Å, 3 F at 2.02–2.11 Å, 1 V at 2.82 Å
V ×1 at 0.3012 0.3182 0.1593; neighbours 4 O at 1.87–2.00 Å, 2 F at 2.09–2.21 Å, 1 V at 2.82 Å
V ×1 at 0.0121 0.9725 0.9989; neighbours 3 O at 1.90–1.98 Å, 3 F at 2.04–2.09 Å
O ×1 at 0.2270 0.2143 0.9678; neighbours 3 V at 1.87–1.98 Å
O ×1 at 0.6087 0.5582 0.6286; neighbours 1 Li at 1.92 Å, 3 V at 1.94–2.06 Å
O ×1 at 0.6508 0.0255 0.6652; neighbours 3 V at 1.82–1.96 Å
O ×1 at 0.3567 0.9765 0.3433; neighbours 3 V at 1.91–1.94 Å
O ×1 at 0.9372 0.3635 0.3305; neighbours 1 Li at 1.85 Å, 3 V at 1.89–2.03 Å
O ×1 at 0.7595 0.7735 0.0360; neighbours 3 V at 1.94–1.96 Å
O ×1 at 0.2984 0.6825 0.0005; neighbours 3 V at 1.89–1.99 Å
F ×1 at 0.0528 0.6388 0.6731; neighbours 1 Li at 1.81 Å, 3 V at 2.11–2.20 Å
F ×1 at 0.0958 0.1320 0.6916; neighbours 1 Li at 1.95 Å, 3 V at 2.06–2.17 Å
F ×1 at 0.9115 0.8710 0.3045; neighbours 3 V at 2.02–2.05 Å, 1 Li at 2.27 Å
F ×1 at 0.3804 0.4495 0.3848; neighbours 3 V at 2.05–2.21 Å, 1 Li at 2.11 Å
F ×1 at 0.6962 0.2889 0.0125; neighbours 3 V at 2.09–2.11 Å
Volume 198.0 Å³ per formula unit, formation energy -4950 kJ/mol

Mg14LaMo
Space group Amm2 (No. 38), 32 atoms in the conventional cell
Cell: a = 10.379 Å, b = 6.133 Å, c = 11.484 Å
La ×2 at 0.5000 0.5000 0.6828; neighbours 2 Mo at 3.08 Å, 14 Mg at 3.23–4.17 Å
Mg ×2 at 0.0000 0.5000 0.6655; neighbours 12 Mg at 3.07–3.31 Å
Mg ×2 at 0.0000 0.0000 0.6704; neighbours 12 Mg at 3.07–3.30 Å
Mg ×4 at 0.5000 0.7542 0.4318; neighbours 8 Mg at 3.01–3.36 Å, 2 Mo at 3.05–3.47 Å, 2 La at 3.23–3.28 Å
Mg ×4 at 0.0000 0.7459 0.4196; neighbours 12 Mg at 3.02–3.41 Å
Mg ×8 at 0.2507 0.7572 0.5787; neighbours 10 Mg at 2.98–3.39 Å, 1 Mo at 3.14 Å, 1 La at 3.26 Å
Mg ×4 at 0.2326 0.0000 0.3321; neighbours 11 Mg at 3.04–3.36 Å, 1 La at 3.26 Å
Mg ×4 at 0.2730 0.5000 0.3181; neighbours 1 Mo at 2.96 Å, 11 Mg at 3.10–3.41 Å, 2 La at 4.17 Å
Mo ×2 at 0.5000 0.0000 0.6624; neighbours 10 Mg at 2.96–3.47 Å, 2 La at 3.08 Å
Volume 365.5 Å³ per formula unit, formation energy 193 kJ/mol

Y2CoNi5
Space group R3m (No. 160), 72 atoms in the conventional cell
Cell: a = 4.956 Å, c = 48.618 Å
Y ×3 at 0.3333 0.6667 0.2363; neighbours 9 Ni at 2.84–3.09 Å, 3 Co at 2.94 Å, 4 Y at 3.16–3.38 Å
Y ×3 at 0.0000 0.0000 0.0697; neighbours 9 Ni at 2.85–3.08 Å, 3 Co at 2.94 Å, 4 Y at 3.15–3.39 Å
Y ×3 at 0.6667 0.3333 0.2637; neighbours 9 Ni at 2.85–3.08 Å, 3 Co at 2.94 Å, 4 Y at 3.16–3.39 Å
Y ×3 at 0.3333 0.6667 0.0970; neighbours 9 Ni at 2.84–3.08 Å, 3 Co at 2.94 Å, 4 Y at 3.15–3.39 Å
Y ×3 at 0.6667 0.3333 0.3334; neighbours 15 Ni at 2.86–3.17 Å, 3 Co at 2.86 Å, 2 Y at 3.39 Å
Y ×3 at 0.3333 0.6667 0.1667; neighbours 18 Ni at 2.86–3.18 Å, 2 Y at 3.38 Å
Co ×3 at 0.3333 0.6667 0.0003; neighbours 9 Ni at 2.44–2.86 Å, 3 Y at 2.86 Å
Co ×3 at 0.0000 0.0000 0.2501; neighbours 6 Ni at 2.51 Å, 6 Y at 2.94 Å
Co ×3 at 0.6667 0.3333 0.0835; neighbours 6 Ni at 2.50–2.52 Å, 6 Y at 2.94 Å
Ni ×9 at 0.8334 0.1666 0.2077; neighbours 6 Ni at 2.45–2.48 Å, 1 Co at 2.51 Å, 5 Y at 2.84–3.18 Å
Ni ×9 at 0.5005 0.4995 0.0409; neighbours 2 Co at 2.44–2.52 Å, 5 Ni at 2.45–2.49 Å, 5 Y at 2.85–3.17 Å
Ni ×9 at 0.1665 0.8335 0.2926; neighbours 5 Ni at 2.44–2.48 Å, 2 Co at 2.46–2.51 Å, 5 Y at 2.85–3.17 Å
Ni ×9 at 0.8333 0.1667 0.1257; neighbours 6 Ni at 2.45–2.48 Å, 1 Co at 2.50 Å, 5 Y at 2.84–3.18 Å
Ni ×3 at 0.3333 0.6667 0.3333; neighbours 6 Ni at 2.44 Å, 3 Y at 2.86 Å, 3 Co at 2.86 Å
Ni ×3 at 0.0000 0.0000 0.1666; neighbours 9 Ni at 2.45–2.86 Å, 3 Y at 2.86 Å
Ni ×3 at 0.6667 0.3333 0.1669; neighbours 9 Ni at 2.45–2.86 Å, 3 Y at 2.86 Å
Volume 114.9 Å³ per formula unit, formation energy -263 kJ/mol

BaZr2F10
Space group C2/c (No. 15), 52 atoms in the conventional cell
Cell: a = 6.055 Å, b = 15.547 Å, c = 8.716 Å, β = 106.69 °
Ba ×4 at 0.0000 0.4302 0.7500; neighbours 10 F at 2.67–2.94 Å
Zr ×8 at 0.1869 0.1551 0.5970; neighbours 7 F at 1.96–2.16 Å
F ×8 at 0.8493 0.2929 0.9287; neighbours 2 Zr at 2.15 Å, 1 Ba at 2.94 Å
F ×4 at 0.5000 0.2000 0.7500; neighbours 2 Zr at 2.10 Å
F ×4 at 0.0000 0.2011 0.7500; neighbours 2 Zr at 2.11 Å
F ×8 at 0.6120 0.3606 0.5646; neighbours 1 Zr at 1.96 Å, 1 Ba at 2.67 Å
F ×8 at 0.8095 0.4445 0.0007; neighbours 1 Zr at 2.00 Å, 2 Ba at 2.76–2.90 Å
F ×8 at 0.2377 0.0663 0.7652; neighbours 1 Zr at 1.97 Å, 1 Ba at 2.67 Å
Volume 196.5 Å³ per formula unit, formation energy -5083 kJ/mol